Relaxed crystal structures (computed, ±0.05 eV per atom)

MgMn6O7F5
Space group P1 (No. 1), 19 atoms in the conventional cell
Cell: a = 5.714 Å, b = 5.908 Å, c = 7.552 Å, α = 105.64 °, β = 97.82 °, γ = 115.54 °
Mg ×1 at 0.3482 0.5043 0.3288; neighbours 2 F at 1.92 Å, 4 O at 2.04–2.27 Å
Mn ×1 at 0.6891 0.3820 0.1015; neighbours 4 O at 1.99–2.16 Å, 1 F at 2.19 Å
Mn ×1 at 0.3181 0.9936 0.3235; neighbours 3 O at 1.89–1.93 Å, 3 F at 1.91–2.17 Å
Mn ×1 at 0.6627 0.0173 0.6790; neighbours 3 O at 1.81–1.97 Å, 3 F at 1.97–2.17 Å
Mn ×1 at 0.3081 0.5518 0.8577; neighbours 4 O at 1.88–2.25 Å, 1 F at 2.00 Å
Mn ×1 at 0.9685 0.5332 0.5208; neighbours 4 O at 1.92–1.95 Å, 1 F at 2.05 Å
Mn ×1 at 0.0172 0.0014 0.9824; neighbours 3 O at 1.88–1.93 Å, 3 F at 1.99–2.19 Å
O ×1 at 0.0703 0.6401 0.3118; neighbours 3 Mn at 1.92–2.12 Å, 1 Mg at 2.07 Å
O ×1 at 0.3519 0.6660 0.6386; neighbours 3 Mn at 1.95–1.97 Å, 1 Mg at 2.27 Å
O ×1 at 0.2554 0.8774 0.0548; neighbours 3 Mn at 1.89–2.25 Å
O ×1 at 0.7505 0.1012 0.9359; neighbours 3 Mn at 1.81–1.99 Å
O ×1 at 0.9458 0.3597 0.7052; neighbours 3 Mn at 1.88–1.93 Å
O ×1 at 0.6004 0.3484 0.3598; neighbours 3 Mn at 1.92–2.12 Å, 1 Mg at 2.04 Å
O ×1 at 0.2987 0.3612 0.0316; neighbours 3 Mn at 1.93–2.16 Å, 1 Mg at 2.11 Å
F ×1 at 0.9275 0.8421 0.6884; neighbours 3 Mn at 2.05–2.17 Å
F ×1 at 0.6160 0.8758 0.4012; neighbours 1 Mg at 1.92 Å, 2 Mn at 1.97–2.17 Å
F ×1 at 0.0531 0.1546 0.2887; neighbours 1 Mg at 1.93 Å, 2 Mn at 2.13–2.19 Å
F ×1 at 0.3818 0.1310 0.5960; neighbours 2 Mn at 1.91–2.07 Å
F ×1 at 0.6986 0.6560 0.9530; neighbours 3 Mn at 1.99–2.19 Å
Volume 212.0 Å³ per formula unit, formation energy -45.60 eV per formula unit

---

Na7Ti16O32
Space group I-42m (No. 121), 110 atoms in the conventional cell
Cell: a = 8.578 Å, c = 17.175 Å
Na ×2 at 0.5000 0.5000 0.0000; neighbours 4 O at 2.13 Å
Na ×8 at 0.2519 0.2519 0.6242; neighbours 4 O at 2.13–2.15 Å
Na ×4 at 0.0000 0.5000 0.7500; neighbours 4 O at 2.14 Å
Ti ×16 at 0.8777 0.6309 0.9385; neighbours 6 O at 1.97–2.04 Å
Ti ×8 at 0.3761 0.6239 0.6861; neighbours 6 O at 1.99–2.04 Å
Ti ×8 at 0.1246 0.8754 0.6863; neighbours 6 O at 2.00 Å
O ×16 at 0.3945 0.8929 0.9465; neighbours 3 Ti at 1.98–2.04 Å, 1 Na at 2.13 Å
O ×8 at 0.8554 0.1446 0.5706; neighbours 3 Ti at 2.00 Å, 1 Na at 2.13 Å
O ×8 at 0.6410 0.3590 0.5707; neighbours 3 Ti at 1.97–1.99 Å
O ×16 at 0.6423 0.1438 0.6776; neighbours 3 Ti at 2.00 Å, 1 Na at 2.14 Å
O ×8 at 0.3926 0.3926 0.6979; neighbours 3 Ti at 2.00 Å, 1 Na at 2.13 Å
O ×8 at 0.8930 0.8930 0.6959; neighbours 3 Ti at 2.00–2.04 Å, 1 Na at 2.15 Å
Volume 632.0 Å³ per formula unit, formation energy -163.97 eV per formula unit
Same arrangement of atoms: Li7Ti16O32

---

Tm2Co7B3
Space group P6/mmm (No. 191), 24 atoms in the conventional cell
Cell: a = 4.997 Å, c = 12.699 Å
Tm ×1 at 0.0000 0.0000 0.0000; neighbours 18 Co at 2.89–3.18 Å, 2 Tm at 3.32 Å
Tm ×1 at 0.0000 0.0000 0.5000; neighbours 6 B at 2.89 Å, 12 Co at 2.90 Å, 2 Tm at 3.03 Å
Tm ×2 at 0.0000 0.0000 0.7387; neighbours 12 Co at 2.84–2.95 Å, 6 B at 2.89 Å, 2 Tm at 3.03–3.32 Å
Co ×2 at 0.3333 0.6667 0.0000; neighbours 9 Co at 2.44–2.89 Å, 3 Tm at 2.89 Å
Co ×6 at 0.5000 0.0000 0.8455; neighbours 2 B at 2.05 Å, 7 Co at 2.44–2.92 Å, 4 Tm at 2.84–3.18 Å
Co ×6 at 0.5000 0.0000 0.6156; neighbours 4 B at 2.06 Å, 6 Co at 2.50–2.94 Å, 4 Tm at 2.90–2.95 Å
B ×2 at 0.3333 0.6667 0.5000; neighbours 6 Co at 2.06 Å, 3 Tm at 2.89 Å
B ×4 at 0.3333 0.6667 0.7313; neighbours 6 Co at 2.05 Å, 3 Tm at 2.89 Å
Volume 137.3 Å³ per formula unit, formation energy -4.60 eV per formula unit
Same arrangement of atoms: Y2Co7B3, Dy2Co7B3, Sm2Co7B3, Ho2Co7B3

---

MnFeO4
Space group Imma (No. 74), 24 atoms in the conventional cell
Cell: a = 5.626 Å, b = 5.682 Å, c = 8.010 Å
Mn ×4 at 0.2500 0.2500 0.2500; neighbours 6 O at 1.89 Å, 2 Mn at 2.81 Å
Fe ×4 at 0.0000 0.2500 0.8814; neighbours 4 O at 1.70–1.91 Å
O ×8 at 0.7359 0.2500 0.4852; neighbours 1 Fe at 1.70 Å, 1 Mn at 1.89 Å
O ×8 at 0.0000 0.4733 0.2545; neighbours 2 Mn at 1.89 Å, 1 Fe at 1.91 Å
Volume 64.0 Å³ per formula unit, formation energy -8.04 eV per formula unit

---

Rb2CuAsF6
Space group Fm-3m (No. 225), 40 atoms in the conventional cell
Cell: a = 8.532 Å
Rb ×8 at 0.7500 0.7500 0.2500; neighbours 12 F at 3.02 Å
Cu ×4 at 0.0000 0.0000 0.0000; neighbours 6 F at 2.22 Å
As ×4 at 0.5000 0.0000 0.0000; neighbours 6 F at 2.04 Å
F ×24 at 0.7392 0.0000 0.0000; neighbours 1 As at 2.04 Å, 1 Cu at 2.22 Å, 4 Rb at 3.02 Å
Volume 155.3 Å³ per formula unit, formation energy -22.78 eV per formula unit
Same arrangement of atoms: Sr2HfZrO6, Cs2NaPrCl6, Ca2GaVO6, Cs2NaNdCl6

---

Pb3Cl4O2F
Space group P2_1/c (No. 14), 40 atoms in the conventional cell
Cell: a = 7.043 Å, b = 7.774 Å, c = 16.822 Å, β = 107.88 °
Pb ×4 at 0.3701 0.8773 0.1842; neighbours 1 F at 2.51 Å, 6 Cl at 2.79–3.12 Å, 1 O at 3.01 Å
Pb ×4 at 0.2529 0.8739 0.4450; neighbours 3 O at 2.27–3.06 Å, 1 F at 2.51 Å, 5 Cl at 2.98–3.09 Å
Pb ×4 at 0.2458 0.3561 0.4500; neighbours 1 O at 2.40 Å, 2 F at 2.50–2.57 Å, 5 Cl at 2.88–3.17 Å
Cl ×4 at 0.1023 0.6260 0.0923; neighbours 4 Pb at 2.82–3.09 Å
Cl ×4 at 0.6927 0.6301 0.1858; neighbours 4 Pb at 2.97–3.08 Å
Cl ×4 at 0.1067 0.1274 0.0940; neighbours 4 Pb at 2.79–3.17 Å
Cl ×4 at 0.6796 0.1222 0.1801; neighbours 4 Pb at 2.91–3.17 Å
O ×4 at 0.5896 0.8971 0.4798; neighbours 3 Pb at 2.27–2.40 Å
O ×4 at 0.9701 0.3713 0.2424; neighbours 2 Pb at 3.01–3.06 Å
F ×4 at 0.6080 0.3777 0.4621; neighbours 4 Pb at 2.50–2.57 Å
Volume 219.1 Å³ per formula unit, formation energy -8.37 eV per formula unit

---

NdRh3C
Space group Pm-3m (No. 221), 5 atoms in the conventional cell
Cell: a = 4.172 Å
Nd ×1 at 0.0000 0.0000 0.0000; neighbours 12 Rh at 2.95 Å, 6 Nd at 4.17 Å
Rh ×3 at 0.0000 0.5000 0.5000; neighbours 2 C at 2.09 Å, 8 Rh at 2.95 Å, 4 Nd at 2.95 Å
C ×1 at 0.5000 0.5000 0.5000; neighbours 6 Rh at 2.09 Å
Volume 72.6 Å³ per formula unit, formation energy -2.13 eV per formula unit
Same arrangement of atoms: PrPd3B, TmPd3B, ErPd3B

---

CeHoIn2
Space group Fm-3m (No. 225), 16 atoms in the conventional cell
Cell: a = 7.573 Å
Ce ×4 at 0.5000 0.5000 0.5000; neighbours 8 In at 3.28 Å, 6 Ho at 3.79 Å
Ho ×4 at 0.5000 0.0000 0.5000; neighbours 8 In at 3.28 Å, 6 Ce at 3.79 Å
In ×8 at 0.7500 0.7500 0.2500; neighbours 4 Ho at 3.28 Å, 4 Ce at 3.28 Å
Volume 108.6 Å³ per formula unit, formation energy -2.34 eV per formula unit
Same arrangement of atoms: NaSrTl2, TmLuAu2, LiBe2Au, CeErIn2

---

Relaxed crystal structures (±5 kJ/mol per atom)

LaGaSb2
Space group C222_1 (No. 20), 16 atoms in the conventional cell
Cell: a = 4.323 Å, b = 22.882 Å, c = 4.359 Å
La ×4 at 0.0000 0.6372 0.7500; neighbours 8 Sb at 3.27–3.37 Å, 2 Ga at 3.39 Å, 4 La at 4.32–4.36 Å
Ga ×4 at 0.6543 0.0000 0.5000; neighbours 2 Ga at 2.56 Å, 2 Sb at 2.74 Å, 2 La at 3.39 Å
Sb ×4 at 0.0000 0.9115 0.7500; neighbours 2 Ga at 2.74 Å, 4 La at 3.27 Å
Sb ×4 at 0.5000 0.7504 0.7500; neighbours 4 Sb at 3.07 Å, 4 La at 3.37 Å
Volume 107.8 Å³ per formula unit, formation energy -321 kJ/mol

---

ErZrRu2
Space group Fm-3m (No. 225), 16 atoms in the conventional cell
Cell: a = 6.573 Å
Er ×4 at 0.5000 0.0000 0.5000; neighbours 8 Ru at 2.85 Å, 6 Zr at 3.29 Å, 12 Er at 4.65 Å
Zr ×4 at 0.0000 0.0000 0.5000; neighbours 8 Ru at 2.85 Å, 6 Er at 3.29 Å
Ru ×8 at 0.7500 0.7500 0.7500; neighbours 4 Zr at 2.85 Å, 4 Er at 2.85 Å, 6 Ru at 3.29 Å
Volume 71.0 Å³ per formula unit, formation energy -208 kJ/mol

---

SrCaSnP2O8
Space group P2_1/m (No. 11), 26 atoms in the conventional cell
Cell: a = 6.602 Å, b = 5.319 Å, c = 10.910 Å, β = 106.66 °
Sr ×2 at 0.7787 0.7500 0.5472; neighbours 10 O at 2.52–2.92 Å
Ca ×2 at 0.4103 0.7500 0.1957; neighbours 7 O at 2.31–2.73 Å
Sn ×2 at 0.8598 0.2500 0.1238; neighbours 6 O at 2.09–2.87 Å
P ×2 at 0.4064 0.7500 0.6936; neighbours 4 O at 1.53–1.56 Å
P ×2 at 0.0155 0.2500 0.7392; neighbours 4 O at 1.51–1.57 Å
O ×4 at 0.5415 0.0157 0.3725; neighbours 1 P at 1.53 Å, 1 Ca at 2.35 Å, 2 Sr at 2.52–2.80 Å
O ×2 at 0.8314 0.2500 0.3100; neighbours 1 P at 1.56 Å, 1 Sn at 2.09 Å, 1 Sr at 2.60 Å
O ×4 at 0.0972 0.9794 0.2181; neighbours 1 P at 1.57 Å, 1 Sn at 2.16 Å, 1 Ca at 2.47 Å, 1 Sr at 2.85 Å
O ×2 at 0.7536 0.7500 0.1820; neighbours 1 P at 1.52 Å, 1 Ca at 2.31 Å, 2 Sn at 2.87 Å
O ×2 at 0.0310 0.7500 0.4048; neighbours 1 P at 1.51 Å, 3 Sr at 2.58–2.92 Å
O ×2 at 0.5281 0.7500 0.8363; neighbours 1 P at 1.53 Å, 1 Sn at 2.72 Å, 2 Ca at 2.73 Å
Volume 183.5 Å³ per formula unit, formation energy -3576 kJ/mol

---

GeF4
Space group I-43m (No. 217), 10 atoms in the conventional cell
Cell: a = 5.372 Å
Ge ×2 at 0.5000 0.5000 0.5000; neighbours 4 F at 1.68 Å
F ×8 at 0.3197 0.3197 0.3197; neighbours 1 Ge at 1.68 Å
Volume 77.5 Å³ per formula unit, formation energy -1236 kJ/mol